Crystal structures (calculated, from a machine-learned potential, ±0.03 eV per atom)

CrFe4C18P2O18
Space group P2_1/c (No. 14), 172 atoms in the conventional cell
Cell: a = 8.861 Å, b = 22.189 Å, c = 14.295 Å, β = 106.91 °
Cr ×4 at 0.0714 0.5276 0.7446; neighbours 4 C at 1.84–1.92 Å, 1 P at 2.31 Å, 1 O at 2.36 Å
Fe ×4 at 0.2443 0.3613 0.9004; neighbours 3 C at 1.79 Å, 2 P at 2.23–2.28 Å, 2 Fe at 2.59–2.62 Å
Fe ×4 at 0.4429 0.0997 0.3090; neighbours 3 C at 1.79 Å, 2 P at 2.24 Å, 2 Fe at 2.62–2.66 Å
Fe ×4 at 0.8267 0.6531 0.2873; neighbours 3 C at 1.79–1.81 Å, 2 P at 2.23–2.26 Å, 2 Fe at 2.59–2.66 Å
Fe ×4 at 0.4965 0.7183 0.6480; neighbours 4 C at 1.80 Å, 1 P at 2.17 Å
P ×4 at 0.3790 0.1963 0.3246; neighbours 4 Fe at 2.17–2.26 Å
P ×4 at 0.1987 0.0638 0.2868; neighbours 3 Fe at 2.23–2.28 Å, 1 Cr at 2.31 Å
C ×4 at 0.5969 0.2403 0.7604; neighbours 1 O at 1.14 Å, 1 Fe at 1.81 Å
C ×4 at 0.0432 0.9929 0.8712; neighbours 1 O at 1.15 Å, 1 Cr at 1.84 Å
C ×4 at 0.7852 0.0474 0.5789; neighbours 1 O at 1.14 Å
C ×4 at 0.0303 0.1022 0.7986; neighbours 1 O at 1.14 Å, 1 Cr at 1.90 Å
C ×4 at 0.9036 0.5024 0.7939; neighbours 1 O at 1.14 Å, 1 Cr at 1.90 Å
C ×4 at 0.6365 0.3712 0.8691; neighbours 1 O at 1.14 Å, 1 Fe at 1.80 Å
C ×4 at 0.5976 0.6492 0.9898; neighbours 1 O at 1.14 Å, 1 Fe at 1.79 Å
C ×4 at 0.1647 0.3800 0.5964; neighbours 1 O at 1.14 Å, 1 Fe at 1.80 Å
C ×4 at 0.1382 0.0889 0.4580; neighbours 1 O at 1.14 Å, 1 Fe at 1.80 Å
C ×4 at 0.3059 0.7043 0.5623; neighbours 1 O at 1.14 Å, 1 Fe at 1.80 Å
C ×4 at 0.8454 0.7291 0.3347; neighbours 1 O at 1.14 Å, 1 Fe at 1.81 Å
C ×4 at 0.5125 0.9163 0.8037; neighbours 1 O at 1.14 Å, 1 Fe at 1.80 Å
C ×4 at 0.8850 0.7999 0.5950; neighbours 1 O at 1.14 Å, 1 Fe at 1.80 Å
C ×4 at 0.2343 0.5470 0.6857; neighbours 1 O at 1.14 Å, 1 Cr at 1.92 Å
C ×4 at 0.9684 0.1452 0.2038; neighbours 1 O at 1.14 Å, 1 Fe at 1.79 Å
C ×4 at 0.4103 0.1530 0.7831; neighbours 1 O at 1.14 Å, 1 Fe at 1.81 Å
C ×4 at 0.5073 0.9733 0.6368; neighbours 1 O at 1.14 Å, 1 Fe at 1.79 Å
C ×4 at 0.5824 0.7931 0.0497; neighbours 1 O at 1.14 Å, 1 Fe at 1.80 Å
O ×4 at 0.4967 0.8435 0.4200; neighbours 1 C at 1.14 Å
O ×4 at 0.0909 0.3529 0.3256; neighbours 1 C at 1.14 Å
O ×4 at 0.6324 0.7015 0.4849; neighbours 1 C at 1.14 Å
O ×4 at 0.2374 0.8559 0.5930; neighbours 1 C at 1.14 Å
O ×4 at 0.8044 0.4088 0.1226; neighbours 1 C at 1.14 Å, 1 Cr at 2.36 Å
O ×4 at 0.2026 0.9843 0.6845; neighbours 1 C at 1.14 Å
O ×4 at 0.5179 0.0734 0.1258; neighbours 1 C at 1.14 Å
O ×4 at 0.9304 0.9383 0.5002; neighbours 1 C at 1.14 Å
O ×4 at 0.3281 0.9441 0.1470; neighbours 1 C at 1.14 Å
O ×4 at 0.8818 0.4711 0.5572; neighbours 1 C at 1.15 Å
O ×4 at 0.6581 0.2552 0.7042; neighbours 1 C at 1.14 Å
O ×4 at 0.0304 0.2614 0.9064; neighbours 1 C at 1.14 Å
O ×4 at 0.1860 0.6941 0.5075; neighbours 1 C at 1.14 Å
O ×4 at 0.1586 0.4019 0.5234; neighbours 1 C at 1.14 Å
O ×4 at 0.8653 0.7241 0.8693; neighbours 1 C at 1.14 Å
O ×4 at 0.5270 0.5196 0.8977; neighbours 1 C at 1.14 Å
O ×4 at 0.8389 0.1387 0.1996; neighbours 1 C at 1.14 Å
O ×4 at 0.6467 0.6117 0.7608; neighbours 1 C at 1.14 Å
Volume 672.3 Å³ per formula unit, formation energy -30.41 eV per formula unit

CrFe2C10Se4O10
Space group P2_1/c (No. 14), 108 atoms in the conventional cell
Cell: a = 6.502 Å, b = 17.154 Å, c = 16.926 Å, β = 96.65 °
Cr ×4 at 0.2806 0.3847 0.8825; neighbours 4 C at 1.85–1.93 Å, 2 Se at 2.41 Å
Fe ×4 at 0.6517 0.4606 0.3034; neighbours 3 C at 1.79–1.81 Å, 3 Se at 2.40–2.44 Å
Fe ×4 at 0.8327 0.6507 0.3640; neighbours 3 C at 1.80–1.82 Å, 3 Se at 2.40–2.44 Å
C ×4 at 0.4072 0.0904 0.7977; neighbours 1 O at 1.14 Å, 1 Fe at 1.81 Å
C ×4 at 0.7161 0.0686 0.9051; neighbours 1 O at 1.14 Å, 1 Fe at 1.79 Å
C ×4 at 0.7694 0.1155 0.7495; neighbours 1 O at 1.14 Å, 1 Fe at 1.81 Å
C ×4 at 0.2139 0.3739 0.5364; neighbours 1 O at 1.14 Å, 1 Fe at 1.80 Å
C ×4 at 0.0861 0.6927 0.3957; neighbours 1 O at 1.14 Å, 1 Fe at 1.82 Å
C ×4 at 0.4461 0.4040 0.9782; neighbours 1 O at 1.15 Å, 1 Cr at 1.87 Å
C ×4 at 0.7079 0.7554 0.8551; neighbours 1 O at 1.14 Å, 1 Fe at 1.80 Å
C ×4 at 0.5467 0.7018 0.1336; neighbours 1 O at 1.15 Å, 1 Cr at 1.90 Å
C ×4 at 0.8847 0.5254 0.0989; neighbours 1 O at 1.14 Å, 1 Cr at 1.93 Å
C ×4 at 0.1149 0.1776 0.4384; neighbours 1 O at 1.15 Å, 1 Cr at 1.85 Å
Se ×4 at 0.4951 0.0865 0.1764; neighbours 1 Se at 2.36 Å, 2 Fe at 2.40–2.43 Å
Se ×4 at 0.9585 0.6391 0.2345; neighbours 1 Se at 2.36 Å, 1 Cr at 2.41 Å, 1 Fe at 2.44 Å
Se ×4 at 0.4953 0.5392 0.1923; neighbours 1 Se at 2.36 Å, 1 Cr at 2.42 Å, 1 Fe at 2.44 Å
Se ×4 at 0.0219 0.4690 0.6784; neighbours 1 Se at 2.36 Å, 2 Fe at 2.40–2.43 Å
O ×4 at 0.9864 0.7830 0.5265; neighbours 1 C at 1.15 Å
O ×4 at 0.5440 0.4138 0.0385; neighbours 1 C at 1.15 Å
O ×4 at 0.7573 0.6104 0.5270; neighbours 1 C at 1.14 Å
O ×4 at 0.2449 0.7814 0.9146; neighbours 1 C at 1.14 Å
O ×4 at 0.7502 0.4143 0.4705; neighbours 1 C at 1.14 Å
O ×4 at 0.6287 0.6961 0.8501; neighbours 1 C at 1.14 Å
O ×4 at 0.5634 0.2531 0.3596; neighbours 1 C at 1.15 Å
O ×4 at 0.1580 0.8367 0.2846; neighbours 1 C at 1.14 Å
O ×4 at 0.2561 0.3758 0.2955; neighbours 1 C at 1.14 Å
O ×4 at 0.9852 0.4729 0.0873; neighbours 1 C at 1.14 Å
Volume 468.8 Å³ per formula unit, formation energy -18.72 eV per formula unit